# Reactions of solids, 0 K (calculated, from a machine-learned potential)

Li3N + GaBr3 → 3 LiBr + GaN
Formation energies (kcal/mol): Li3N -40; GaBr3 -89; LiBr -82; GaN -32.
ΔE = 3×(-82) + 1×(-32) − 1×(-40) − 1×(-89) = -149 ± 6 kcal/mol

MgSe + ZnF2 → MgF2 + ZnSe
Formation energies (kcal/mol): MgSe -70; ZnF2 -185; MgF2 -269; ZnSe -43.
ΔE = 1×(-269) + 1×(-43) − 1×(-70) − 1×(-185) = -57 ± 3 kcal/mol

3 BeSe + Gd2S3 → 3 BeS + Gd2Se3
Formation energies (kcal/mol): BeSe -49; Gd2S3 -276; BeS -62; Gd2Se3 -250.
ΔE = 3×(-62) + 1×(-250) − 3×(-49) − 1×(-276) = -13 ± 8 kcal/mol

2 CdO + ZrTe2 → 2 CdTe + ZrO2
Formation energies (kcal/mol): CdO -61.4; ZrTe2 -71.0; CdTe -24.5; ZrO2 -262.9.
ΔE = 2×(-24.5) + 1×(-262.9) − 2×(-61.4) − 1×(-71.0) ≈ -118 ± 5 kcal/mol

---

2 MgTe + HfS2 ⟶ 2 MgS + HfTe2
Formation energies (kJ/mol): MgTe -208; HfS2 -515; MgS -337; HfTe2 -287.
ΔE = 2×(-337) + 1×(-287) − 2×(-208) − 1×(-515) = -30 ± 20 kJ/mol

3 ZnF2 + 2 NdBr3 ⟶ 3 ZnBr2 + 2 NdF3
Formation energies (kJ/mol): ZnF2 -772.52; NdBr3 -841.68; ZnBr2 -320.40; NdF3 -1699.15.
ΔE = 3×(-320.40) + 2×(-1699.15) − 3×(-772.52) − 2×(-841.68) ≈ -359 ± 12 kJ/mol

Ca3N2 + Nd2S3 ⟶ 3 CaS + 2 NdN
Formation energies (kJ/mol): Ca3N2 -407; Nd2S3 -1168; CaS -475; NdN -305.
ΔE = 3×(-475) + 2×(-305) − 1×(-407) − 1×(-1168) = -460 ± 30 kJ/mol

2 LaCl3 + Lu2S3 ⟶ La2S3 + 2 LuCl3
Formation energies (kJ/mol): LaCl3 -1075.6; Lu2S3 -1127.9; La2S3 -1201.4; LuCl3 -953.2.
ΔE = 1×(-1201.4) + 2×(-953.2) − 2×(-1075.6) − 1×(-1127.9) ≈ 171 ± 30 kJ/mol

---

2 NaCl + K2S → Na2S + 2 KCl   -14 ± 4 kcal/mol
2 AlBr3 + Ga2O3 → Al2O3 + 2 GaBr3   -81 ± 5 kcal/mol

---

3 LiF + K3N -> Li3N + 3 KF   -2.06 ± 0.3 eV
3 K2Te + 2 LaI3 -> 6 KI + La2Te3   -4.96 ± 0.5 eV
3 KCl + ScF3 -> 3 KF + ScCl3   3.19 ± 0.07 eV
3 NaBr + LuI3 -> 3 NaI + LuBr3   -0.16 ± 0.07 eV

---

6 CsBr + Nd2Te3 -> 3 Cs2Te + 2 NdBr3   5.02 ± 0.5 eV
2 ZnSe + ZrF4 -> 2 ZnF2 + ZrSe2   3.00 ± 0.3 eV
2 KI + ZnF2 -> 2 KF + ZnI2   0.79 ± 0.05 eV
LaN + NdBr3 -> LaBr3 + NdN   -0.79 ± 0.2 eV
3 K2Te + 2 LuBr3 -> 6 KBr + Lu2Te3   -5.36 ± 0.5 eV
2 Cs2Se + ZrO2 -> 2 Cs2O + ZrSe2   7.55 ± 0.3 eV

---

2 AlBr3 + Nd2S3 ⟶ Al2S3 + 2 NdBr3
Formation energies (kcal/mol): AlBr3 -119; Nd2S3 -279; Al2S3 -153; NdBr3 -201.
ΔE = 1×(-153) + 2×(-201) − 2×(-119) − 1×(-279) = -38 ± 7 kcal/mol

Li2S + CdBr2 ⟶ 2 LiBr + CdS
Formation energies (kcal/mol): Li2S -106.9; CdBr2 -73.0; LiBr -82.4; CdS -36.9.
ΔE = 2×(-82.4) + 1×(-36.9) − 1×(-106.9) − 1×(-73.0) ≈ -22 ± 3 kcal/mol

3 MgS + 2 ScF3 ⟶ 3 MgF2 + Sc2S3
Formation energies (kcal/mol): MgS -80.5; ScF3 -395.0; MgF2 -269.4; Sc2S3 -255.4.
ΔE = 3×(-269.4) + 1×(-255.4) − 3×(-80.5) − 2×(-395.0) ≈ -32 ± 7 kcal/mol

4 LiCl + ZrO2 ⟶ 2 Li2O + ZrCl4
Formation energies (kcal/mol): LiCl -98; ZrO2 -263; Li2O -144; ZrCl4 -236.
ΔE = 2×(-144) + 1×(-236) − 4×(-98) − 1×(-263) = 131 ± 4 kcal/mol